## Hydrides of Pm (calculated, machine-learned potential, ±0.05 eV per atom of the compound)

- PmH: H per Pm 1.00, formation energy per Pm -0.83 eV, formation energy per H -0.83 eV
- PmH3: H per Pm 3.00, formation energy per Pm -2.47 eV, formation energy per H -0.82 eV

* * *

## Sulfides of Pr (±0.7 kcal/mol per atom of the compound)

compound	S per Pr	formation energy per Pr (kcal/mol)	formation energy per S (kcal/mol)
PrS	1.00	-109	-109
Pr3S4	1.33	-130	-97
Pr2S3	1.50	-140	-93
PrS2	2.00	-144	-72

3 PrS + S → Pr3S4: -63 ± 6 kcal/mol, or -63 per S
2 Pr3S4 + S -> 3 Pr2S3: -60 ± 12 kcal/mol, or -60 per S
Pr2S3 + S → 2 PrS2: -8 ± 5 kcal/mol, or -8 per S

* * *

## Bromides of Pr (±3 kJ/mol per atom of the compound)

compound  Br per Pr  formation energy per Pr (kJ/mol)  formation energy per Br (kJ/mol)
Pr2Br5    2.50       -708                              -283
PrBr3     3.00       -848                              -283

* * *

## Iodides of Pr (±0.7 kcal/mol per atom of the compound)

| compound | I per Pr | formation energy per Pr (kcal/mol) | formation energy per I (kcal/mol) |
| --- | --- | --- | --- |
| PrI2 | 2.00 | −103 | −51 |
| Pr2I5 | 2.50 | −129 | −52 |
| PrI3 | 3.00 | −142 | −47 |

4 PrI2 + I2 -> 2 Pr2I5: −106 ± 6 kcal/mol, or −53 per I

* * *

## Tellurides of Pr (±3 kJ/mol per atom of the compound)

| compound | Te per Pr | formation energy per Pr (kJ/mol) | formation energy per Te (kJ/mol) |
| --- | --- | --- | --- |
| PrTe | 1.00 | -328 | -328 |
| Pr3Te4 | 1.33 | -391 | -293 |
| Pr2Te3 | 1.50 | -415 | -277 |
| PrTe2 | 2.00 | -436 | -218 |
| Pr2Te5 | 2.50 | -445 | -178 |
| PrTe3 | 3.00 | -454 | -151 |

3 PrTe + Te -> Pr3Te4: -190 ± 30 kJ/mol, or -190 per Te
Pr2Te3 + Te -> 2 PrTe2: -42 ± 20 kJ/mol, or -42 per Te

* * *

## Hydrides of Pr (±0.05 eV per atom of the compound)

| compound | H per Pr | formation energy per Pr (eV) | formation energy per H (eV) |
| --- | --- | --- | --- |
| PrH2 | 2.00 | -2.04 | -1.02 |
| PrH3 | 3.00 | -2.42 | -0.81 |

2 PrH2 + H2 -> 2 PrH3: -0.75 ± 0.4 eV, or -0.37 per H